## Relaxed crystal structures (computed, machine-learned potential, ±5 kJ/mol per atom)

### C2H11B10
Space group P2_1/c (No. 14), 92 atoms in the conventional cell
Cell: a = 6.865 Å, b = 9.582 Å, c = 13.760 Å, β = 117.54 °
B ×4 at 0.7991 0.7948 0.7688; neighbours 1 H at 1.18 Å, 5 B at 1.77 Å
B ×4 at 0.6217 0.7296 0.8201; neighbours 1 H at 1.18 Å, 5 B at 1.75–1.78 Å
B ×4 at 0.7022 0.6210 0.7405; neighbours 1 H at 1.18 Å, 1 C at 1.69 Å, 4 B at 1.77 Å
B ×4 at 0.0650 0.7258 0.9949; neighbours 1 H at 1.18 Å, 1 C at 1.71 Å, 4 B at 1.77 Å
B ×4 at 0.7874 0.6871 0.9600; neighbours 1 H at 1.18 Å, 1 C at 1.71 Å, 4 B at 1.77 Å
B ×4 at 0.0732 0.7926 0.8769; neighbours 1 H at 1.18 Å, 5 B at 1.75–1.78 Å
B ×4 at 0.8507 0.8361 0.9043; neighbours 1 H at 1.18 Å, 5 B at 1.77–1.78 Å
B ×4 at 0.9799 0.6594 0.7755; neighbours 1 H at 1.18 Å, 1 C at 1.69 Å, 4 B at 1.77 Å
B ×4 at 0.1462 0.6183 0.9150; neighbours 1 H at 1.18 Å, 2 C at 1.71 Å, 3 B at 1.75–1.77 Å
B ×4 at 0.6932 0.5553 0.8582; neighbours 1 H at 1.17 Å, 2 C at 1.71–1.73 Å, 3 B at 1.75–1.77 Å
H ×4 at 0.8276 0.9492 0.9317; neighbours 1 B at 1.18 Å
H ×4 at 0.5867 0.5684 0.6555; neighbours 1 B at 1.18 Å
H ×4 at 0.1929 0.7466 0.0872; neighbours 1 B at 1.18 Å
H ×4 at 0.9388 0.4185 0.8192; neighbours 1 C at 1.08 Å
H ×4 at 0.2103 0.8733 0.8849; neighbours 1 B at 1.18 Å
H ×4 at 0.0491 0.6324 0.7135; neighbours 1 B at 1.18 Å
H ×4 at 0.3160 0.5605 0.9487; neighbours 1 B at 1.18 Å
H ×4 at 0.4374 0.7655 0.7880; neighbours 1 B at 1.18 Å
H ×4 at 0.7404 0.8790 0.6982; neighbours 1 B at 1.18 Å
H ×4 at 0.5883 0.4588 0.8581; neighbours 1 B at 1.17 Å
H ×4 at 0.7318 0.6824 0.0292; neighbours 1 B at 1.18 Å
C ×4 at 0.9625 0.5605 0.9596; neighbours 2 C at 1.52–1.63 Å, 4 B at 1.71–1.73 Å
C ×4 at 0.9129 0.5258 0.8344; neighbours 1 H at 1.08 Å, 1 C at 1.63 Å, 4 B at 1.69–1.71 Å
Volume 200.6 Å³ per formula unit, formation energy -240 kJ/mol

---

### CdMn2N2
Space group C2 (No. 5), 20 atoms in the conventional cell
Cell: a = 8.961 Å, b = 6.125 Å, c = 5.409 Å, β = 113.50 °
Mn ×2 at 0.0000 0.4958 0.5000; neighbours 4 N at 1.96–2.02 Å, 4 Mn at 2.68–2.79 Å
Mn ×4 at 0.2867 0.2932 0.6274; neighbours 3 N at 1.90–1.93 Å, 1 Mn at 2.68 Å
Mn ×2 at 0.0000 0.3845 0.0000; neighbours 4 N at 1.96 Å, 2 Mn at 2.79 Å
Cd ×4 at 0.6099 0.4475 0.8169; neighbours 3 N at 2.36–2.52 Å
N ×4 at 0.8369 0.4903 0.6575; neighbours 4 Mn at 1.90–1.96 Å, 1 Cd at 2.52 Å
N ×4 at 0.1510 0.3289 0.8256; neighbours 3 Mn at 1.93–2.02 Å, 2 Cd at 2.36 Å
Volume 68.1 Å³ per formula unit, formation energy -9 kJ/mol

---

### PrCu9Cd2
Space group P4/mbm (No. 127), 24 atoms in the conventional cell
Cell: a = 8.418 Å, c = 4.968 Å
Pr ×2 at 0.0000 0.0000 0.0000; neighbours 16 Cu at 3.09–3.33 Å, 4 Cd at 3.36 Å, 2 Pr at 4.97 Å
Cd ×4 at 0.6197 0.1197 0.0000; neighbours 12 Cu at 2.70–2.91 Å, 1 Cd at 2.85 Å, 2 Pr at 3.36 Å
Cu ×8 at 0.8215 0.3215 0.7529; neighbours 7 Cu at 2.46–2.58 Å, 3 Cd at 2.70–2.84 Å, 2 Pr at 3.33 Å
Cu ×8 at 0.0638 0.2081 0.5000; neighbours 8 Cu at 2.51–2.72 Å, 2 Cd at 2.91 Å, 2 Pr at 3.09 Å
Cu ×2 at 0.5000 0.0000 0.5000; neighbours 8 Cu at 2.47–2.51 Å, 4 Cd at 2.86 Å
Volume 176.0 Å³ per formula unit, formation energy -157 kJ/mol
Same arrangement of atoms: SmNi9In2, EuNi9In2, NdNi9In2, PrNi9In2

---

### Hf2CoP
Space group P2_1/m (No. 11), 8 atoms in the conventional cell
Cell: a = 5.154 Å, b = 3.585 Å, c = 7.360 Å, β = 109.57 °
Hf ×2 at 0.7742 0.2500 0.5658; neighbours 4 Co at 2.62–2.84 Å, 3 P at 2.71–2.80 Å, 10 Hf at 3.21–3.83 Å
Hf ×2 at 0.2936 0.2500 0.0798; neighbours 3 Co at 2.63–2.85 Å, 4 P at 2.70–2.76 Å, 10 Hf at 3.28–3.83 Å
Co ×2 at 0.3597 0.2500 0.7107; neighbours 2 P at 2.30 Å, 7 Hf at 2.62–2.85 Å
P ×2 at 0.8625 0.2500 0.2103; neighbours 2 Co at 2.30 Å, 7 Hf at 2.70–2.80 Å
Volume 64.1 Å³ per formula unit, formation energy -384 kJ/mol